## Crystal structure (computed, from a machine-learned potential, ±0.05 eV/atom)

### MgB2H8
Space group P4_2nm (No. 102), 22 atoms in the conventional cell
Cell: a = 5.770 Å, c = 5.561 Å
Mg ×2 at 0.5000 0.5000 0.5036; neighbours 8 H at 2.01–2.27 Å, 4 B at 2.41–2.54 Å
B ×4 at 0.2343 0.7657 0.7408; neighbours 4 H at 1.20–1.22 Å, 2 Mg at 2.41–2.54 Å
H ×8 at 0.0466 0.7022 0.8169; neighbours 1 B at 1.22 Å, 1 Mg at 2.03 Å
H ×4 at 0.3747 0.6253 0.8151; neighbours 1 B at 1.22 Å, 1 Mg at 2.01 Å
H ×4 at 0.2218 0.7782 0.5254; neighbours 1 B at 1.20 Å, 1 Mg at 2.27 Å
Volume 92.6 Å³ per formula unit, formation energy -0.213 eV/atom